Relaxed crystal structures (computed, ±0.03 eV per atom)

### Fe5O8F2
Space group Pmn2_1 (No. 31), 30 atoms in the conventional cell
Cell: a = 14.473 Å, b = 4.573 Å, c = 4.575 Å
Fe ×4 at 0.2054 0.7533 0.9851
Fe ×4 at 0.4011 0.7759 0.0180
Fe ×2 at 0.0000 0.7592 0.9834
O ×4 at 0.3070 0.9505 0.8055
O ×2 at 0.5000 0.9501 0.8178
O ×4 at 0.8981 0.9329 0.8076
O ×4 at 0.1949 0.4350 0.6896
O ×2 at 0.0000 0.4243 0.6924
F ×4 at 0.4011 0.4570 0.6973
Volume 151.4 Å³ per formula unit, formation energy -23.47 eV per formula unit

### Fe3O4F2
Space group P-1 (No. 2), 18 atoms in the conventional cell
Cell: a = 5.474 Å, b = 5.480 Å, c = 6.934 Å, α = 73.34 °, β = 72.81 °, γ = 76.67 °
Fe ×1 at 0.0000 0.0000 0.0000
Fe ×2 at 0.3676 0.3030 0.1647
Fe ×1 at 0.0000 0.0000 0.5000
Fe ×2 at 0.3358 0.3136 0.6789
O ×2 at 0.7737 0.7803 0.5304
O ×2 at 0.4352 0.4362 0.8666
O ×2 at 0.1004 0.0872 0.2147
O ×2 at 0.6501 0.0234 0.1587
F ×2 at 0.0337 0.6270 0.1637
F ×2 at 0.6926 0.3156 0.4948
Volume 94.0 Å³ per formula unit, formation energy -16.09 eV per formula unit